Li7N2I polymorphs (calculated, machine-learned potential, ±1.5 kcal/mol)

A) Cm, 184.5 Å³ per formula unit, relative energy 150.9 kcal/mol
   Li: 1 to 5 Li at 2.73–3.19 Å, 0 to 2 N at 1.95–2.24 Å, 0 to 1 I at 2.80–2.84 Å
   I: 0 to 5 Li at 2.80–2.84 Å, 0 to 4 N at 1.87–1.90 Å
   N: 1 I at 1.87–1.90 Å, 3 to 5 Li at 1.95–2.24 Å
B) R3m, 136.6 Å³ per formula unit, relative energy 0.0 kcal/mol
   Li: 2 to 4 N at 1.95–2.26 Å, 0 to 2 I at 2.83–3.23 Å
   I: 6 to 7 Li at 2.83–3.23 Å
   N: 7 to 8 Li at 1.95–2.26 Å

---

Li7NbS6 polymorphs (±7 meV/atom)

A) P2_13, 253.9 Å³ per formula unit, energy above the lowest 12 meV/atom; a = 10.052 Å
   Li: 2 to 4 S at 2.42–2.57 Å
   Nb: 4 S at 2.25–2.26 Å
   S: 3 to 7 Li at 2.42–2.57 Å, 0 to 1 Nb at 2.25–2.26 Å
B) Pc, 252.5 Å³ per formula unit, energy above the lowest 0 meV/atom; a = 7.002 Å, b = 7.129 Å, c = 12.191 Å, β = 123.9 °
   Li: 4 S at 2.37–2.72 Å
   Nb: 4 S at 2.25–2.27 Å
   S: 3 to 7 Li at 2.37–2.72 Å, 0 to 1 Nb at 2.25–2.27 Å

---

Li7Ni5O12 polymorphs (±4 kcal/mol)

A) C2, 191.9 Å³ per formula unit, energy above the lowest 27.3 kcal/mol
   Li: 6 O at 1.90–2.27 Å
   Ni: 6 O at 1.84–2.18 Å
   O: 2 to 3 Ni at 1.84–2.18 Å, 3 to 4 Li at 1.90–2.27 Å

B) P1, 193.8 Å³ per formula unit, energy above the lowest 8.6 kcal/mol
   Li: 6 O at 1.98–2.25 Å
   Ni: 6 O at 1.86–2.09 Å
   O: 2 to 3 Ni at 1.86–2.09 Å, 3 to 4 Li at 1.98–2.25 Å

C) P1, 193.8 Å³ per formula unit, energy above the lowest 0.0 kcal/mol
   Li: 6 O at 1.98–2.25 Å
   Ni: 6 O at 1.86–2.05 Å
   O: 2 to 3 Ni at 1.86–2.05 Å, 3 to 4 Li at 1.98–2.25 Å